## Relaxed crystal structure (computed, from a machine-learned potential, ±0.7 kcal/mol per atom)

PbBO3
Space group R32 (No. 155), 15 atoms in the conventional cell
Cell: a = 4.957 Å, c = 8.799 Å
B ×3 at 0.3333 0.6667 0.1667; neighbours 3 O at 1.38 Å
Pb ×3 at 0.3333 0.6667 0.6667; neighbours 6 O at 2.33 Å
O ×9 at 0.6117 0.9450 0.1667; neighbours 1 B at 1.38 Å, 2 Pb at 2.33 Å
Volume 62.4 Å³ per formula unit, formation energy -198 kcal/mol
Same arrangement of atoms: TlBO3, NaNO3